# Relaxed crystal structures (computed, from a machine-learned potential, ±0.03 eV/atom)

### MgNi4As4S4
Space group R3 (No. 146), 39 atoms in the conventional cell
Cell: a = 8.283 Å, c = 10.385 Å
Mg ×3 at 0.3333 0.6667 0.8746; neighbours 4 S at 2.22–3.01 Å, 3 As at 2.46 Å
Ni ×9 at 0.4832 0.0003 0.0034; neighbours 2 As at 2.33–2.42 Å, 3 S at 2.38–2.55 Å
Ni ×3 at 0.3333 0.6667 0.6414; neighbours 3 S at 2.36 Å
As ×9 at 0.2776 0.2686 0.1146; neighbours 1 S at 2.33 Å, 1 Ni at 2.33 Å, 1 Mg at 2.46 Å
As ×3 at 0.3333 0.6667 0.3050; neighbours 1 S at 2.25 Å, 3 Ni at 2.42 Å
S ×9 at 0.4021 0.0958 0.2020; neighbours 1 As at 2.33 Å, 3 Ni at 2.36–2.42 Å, 1 Mg at 3.01 Å
S ×3 at 0.3333 0.6667 0.0881; neighbours 1 Mg at 2.22 Å, 1 As at 2.25 Å, 3 Ni at 2.55 Å
Volume 205.7 Å³ per formula unit, formation energy -0.262 eV/atom

---

### Mg3As2O8
Space group Cmce (No. 64), 52 atoms in the conventional cell
Cell: a = 5.996 Å, b = 11.242 Å, c = 8.155 Å
Mg ×8 at 0.7500 0.1390 0.7500; neighbours 6 O at 1.99–2.17 Å
Mg ×4 at 0.0000 0.5000 0.5000; neighbours 6 O at 2.05–2.09 Å
As ×8 at 0.5000 0.1210 0.1159; neighbours 4 O at 1.67–1.73 Å
O ×16 at 0.2312 0.3814 0.9997; neighbours 1 As at 1.68 Å, 2 Mg at 2.06–2.09 Å
O ×8 at 0.0000 0.4993 0.7514; neighbours 1 As at 1.73 Å, 3 Mg at 2.05–2.17 Å
O ×8 at 0.5000 0.2542 0.7277; neighbours 1 As at 1.67 Å, 2 Mg at 1.99 Å
Volume 137.4 Å³ per formula unit, formation energy -2.381 eV/atom

---

### Mg3As2O8
Space group P1 (No. 1), 39 atoms in the conventional cell
Cell: a = 6.914 Å, b = 8.658 Å, c = 9.115 Å, α = 63.75 °, β = 73.41 °, γ = 79.89 °
Mg ×1 at 0.7752 0.9727 0.6718; neighbours 5 O at 2.00–2.16 Å
Mg ×1 at 0.7866 0.8303 0.4154; neighbours 5 O at 2.03–2.14 Å
Mg ×1 at 0.5876 0.3031 0.3197; neighbours 6 O at 1.96–2.27 Å
Mg ×1 at 0.2928 0.3406 0.7838; neighbours 7 O at 2.06–2.49 Å
Mg ×1 at 0.6516 0.5441 0.8935; neighbours 6 O at 2.02–2.40 Å
Mg ×1 at 0.5853 0.7880 0.1587; neighbours 5 O at 2.04–2.10 Å
Mg ×1 at 0.1687 0.1533 0.6103; neighbours 5 O at 1.91–2.18 Å
Mg ×1 at 0.1413 0.5449 0.0249; neighbours 5 O at 1.97–2.20 Å
Mg ×1 at 0.1954 0.6040 0.3407; neighbours 6 O at 1.90–2.58 Å
As ×1 at 0.7592 0.1419 0.8898; neighbours 3 O at 1.72–1.85 Å, 1 As at 2.83 Å
As ×1 at 0.9557 0.1875 0.1329; neighbours 3 O at 1.72–1.88 Å
As ×1 at 0.2881 0.0077 0.3582; neighbours 3 O at 1.75–2.17 Å
As ×1 at 0.7263 0.4113 0.5741; neighbours 3 O at 1.67–1.92 Å, 1 As at 2.83 Å
As ×1 at 0.0363 0.6948 0.6703; neighbours 6 O at 1.74–2.05 Å
As ×1 at 0.1954 0.8870 0.9774; neighbours 2 O at 1.66–1.71 Å
O ×1 at 0.9423 0.6342 0.8849; neighbours 1 As at 1.74 Å, 2 Mg at 1.97–2.25 Å
O ×1 at 0.8675 0.1930 0.6643; neighbours 2 As at 1.85–1.91 Å, 2 Mg at 2.00–2.08 Å
O ×1 at 0.7631 0.7459 0.6661; neighbours 1 As at 1.87 Å, 3 Mg at 2.00–2.07 Å
O ×1 at 0.9103 0.2045 0.3384; neighbours 1 O at 1.50 Å, 1 As at 1.88 Å, 1 Mg at 2.27 Å
O ×1 at 0.9885 0.5819 0.2379; neighbours 1 O at 1.49 Å, 2 Mg at 2.00–2.06 Å
O ×1 at 0.7534 0.0737 0.4314; neighbours 1 O at 1.50 Å, 3 Mg at 2.01–2.14 Å
O ×1 at 0.4790 0.5520 0.2293; neighbours 1 O at 1.50 Å, 3 Mg at 2.01–2.05 Å
O ×1 at 0.8526 0.7386 0.2277; neighbours 1 O at 1.49 Å, 2 Mg at 2.04–2.10 Å
O ×1 at 0.5924 0.3342 0.8077; neighbours 2 As at 1.84–1.92 Å, 2 Mg at 2.13–2.40 Å
O ×1 at 0.6568 0.9630 0.9117; neighbours 1 As at 1.72 Å, 2 Mg at 2.05–2.07 Å
O ×1 at 0.7412 0.3233 0.0874; neighbours 1 As at 1.75 Å, 2 Mg at 2.02–2.09 Å
O ×1 at 0.5517 0.3368 0.5318; neighbours 1 As at 1.67 Å, 2 Mg at 2.02–2.49 Å
O ×1 at 0.5192 0.8884 0.3404; neighbours 1 As at 1.75 Å, 2 Mg at 2.06–2.10 Å
O ×1 at 0.2478 0.0904 0.8247; neighbours 1 As at 1.71 Å, 2 Mg at 1.99–2.09 Å
O ×1 at 0.3058 0.6074 0.6848; neighbours 1 O at 1.48 Å, 1 As at 1.90 Å, 1 Mg at 2.08 Å
O ×1 at 0.4218 0.5763 0.0738; neighbours 1 O at 1.50 Å, 3 Mg at 2.02–2.58 Å
O ×1 at 0.1621 0.4055 0.5765; neighbours 1 O at 1.50 Å, 3 Mg at 2.05–2.14 Å
O ×1 at 0.3487 0.1681 0.4026; neighbours 1 As at 1.75 Å, 2 Mg at 1.91–1.96 Å
O ×1 at 0.1616 0.3131 0.0266; neighbours 1 As at 1.72 Å, 2 Mg at 1.98–2.06 Å
O ×1 at 0.0978 0.9174 0.6118; neighbours 2 As at 1.85–2.17 Å, 2 Mg at 2.16–2.18 Å
O ×1 at 0.0126 0.4446 0.7128; neighbours 1 O at 1.50 Å, 1 As at 2.05 Å, 1 Mg at 2.14 Å
O ×1 at 0.0784 0.7466 0.4561; neighbours 1 As at 1.75 Å, 2 Mg at 1.90–2.10 Å
O ×1 at 0.2887 0.8612 0.1361; neighbours 1 As at 1.66 Å, 2 Mg at 2.08–2.24 Å
O ×1 at 0.3612 0.6387 0.8137; neighbours 1 O at 1.48 Å, 2 Mg at 2.01–2.23 Å
Volume 156.1 Å³ per formula unit, formation energy -1.815 eV/atom

---

### MgAsO11
Space group P1 (No. 1), 52 atoms in the conventional cell
Cell: a = 5.552 Å, b = 11.001 Å, c = 13.105 Å, α = 105.15 °, β = 94.00 °, γ = 90.04 °
Mg ×1 at 0.5646 0.7517 0.8729; neighbours 6 O at 1.90–2.47 Å
Mg ×1 at 0.4459 0.2500 0.1304; neighbours 6 O at 1.90–2.46 Å
Mg ×1 at 0.0196 0.7682 0.2949; neighbours 6 O at 1.99–2.33 Å
Mg ×1 at 0.9939 0.2320 0.7047; neighbours 6 O at 1.99–2.27 Å
As ×1 at 0.5351 0.9314 0.2352; neighbours 4 O at 1.62–1.92 Å
As ×1 at 0.4774 0.0704 0.7664; neighbours 4 O at 1.62–1.92 Å
As ×1 at 0.4623 0.5981 0.2767; neighbours 4 O at 1.62–1.89 Å
As ×1 at 0.5527 0.4020 0.7251; neighbours 4 O at 1.62–1.89 Å
O ×1 at 0.2422 0.6511 0.3506; neighbours 1 As at 1.63 Å, 1 Mg at 2.02 Å
O ×1 at 0.7729 0.3511 0.6505; neighbours 1 As at 1.63 Å, 1 Mg at 2.02 Å
O ×1 at 0.8180 0.9033 0.2590; neighbours 1 As at 1.63 Å, 1 Mg at 1.99 Å
O ×1 at 0.1931 0.0960 0.7427; neighbours 1 As at 1.63 Å, 1 Mg at 2.01 Å
O ×1 at 0.7866 0.6765 0.6045; neighbours 2 O at 1.26 Å
O ×1 at 0.0524 0.4088 0.4027; neighbours 2 O at 1.26 Å
O ×1 at 0.1556 0.8616 0.5470; neighbours 2 O at 1.25–1.28 Å
O ×1 at 0.9199 0.1033 0.4558; neighbours 2 O at 1.25–1.28 Å
O ×1 at 0.4720 0.8691 0.0848; neighbours 1 O at 1.32 Å, 1 As at 1.92 Å
O ×1 at 0.5421 0.1331 0.9167; neighbours 1 O at 1.32 Å, 1 As at 1.92 Å
O ×1 at 0.3462 0.6090 0.1401; neighbours 1 O at 1.32 Å, 1 As at 1.89 Å
O ×1 at 0.6712 0.3918 0.8614; neighbours 1 O at 1.32 Å, 1 As at 1.89 Å
O ×1 at 0.5456 0.9157 0.7576; neighbours 1 O at 1.49 Å, 1 As at 1.72 Å
O ×1 at 0.4690 0.0862 0.2437; neighbours 1 O at 1.50 Å, 1 As at 1.72 Å
O ×1 at 0.5173 0.5635 0.7543; neighbours 1 O at 1.52 Å, 1 As at 1.73 Å, 1 Mg at 2.24 Å
O ×1 at 0.4927 0.4365 0.2469; neighbours 1 O at 1.52 Å, 1 As at 1.73 Å, 1 Mg at 2.22 Å
O ×1 at 0.7338 0.6582 0.2958; neighbours 1 As at 1.62 Å, 1 Mg at 2.00 Å
O ×1 at 0.2822 0.3412 0.7076; neighbours 1 As at 1.62 Å, 1 Mg at 1.99 Å
O ×1 at 0.3225 0.8702 0.2860; neighbours 1 As at 1.62 Å, 1 Mg at 2.05 Å
O ×1 at 0.6881 0.1309 0.7138; neighbours 1 As at 1.62 Å, 1 Mg at 2.06 Å
O ×1 at 0.8302 0.4449 0.0833; neighbours 1 O at 1.20 Å
O ×1 at 0.1806 0.5567 0.9174; neighbours 1 O at 1.20 Å
O ×1 at 0.0528 0.0141 0.1135; neighbours 1 O at 1.20 Å
O ×1 at 0.9607 0.9874 0.8892; neighbours 1 O at 1.20 Å
O ×1 at 0.3840 0.8809 0.8325; neighbours 1 O at 1.49 Å, 1 Mg at 1.91 Å
O ×1 at 0.6274 0.1184 0.1664; neighbours 1 O at 1.50 Å, 1 Mg at 1.90 Å
O ×1 at 0.7619 0.6173 0.8054; neighbours 1 O at 1.52 Å, 1 Mg at 1.90 Å
O ×1 at 0.2463 0.3840 0.1970; neighbours 1 O at 1.52 Å, 1 Mg at 1.91 Å
O ×1 at 0.6388 0.7926 0.0398; neighbours 1 O at 1.32 Å, 1 Mg at 2.12 Å
O ×1 at 0.3737 0.2080 0.9623; neighbours 1 O at 1.32 Å, 1 Mg at 2.14 Å
O ×1 at 0.1335 0.6619 0.1400; neighbours 1 O at 1.32 Å, 1 Mg at 2.20 Å
O ×1 at 0.8829 0.3377 0.8606; neighbours 1 O at 1.32 Å, 1 Mg at 2.20 Å
O ×1 at 0.2075 0.6660 0.9201; neighbours 1 O at 1.20 Å, 1 Mg at 2.38 Å
O ×1 at 0.8041 0.3357 0.0810; neighbours 1 O at 1.20 Å, 1 Mg at 2.40 Å
O ×1 at 0.9286 0.8896 0.9115; neighbours 1 O at 1.20 Å, 1 Mg at 2.47 Å
O ×1 at 0.0835 0.1118 0.0910; neighbours 1 O at 1.20 Å, 1 Mg at 2.46 Å
O ×1 at 0.9815 0.6182 0.5862; neighbours 1 O at 1.26 Å
O ×1 at 0.8887 0.3239 0.3767; neighbours 1 O at 1.27 Å
O ×1 at 0.9774 0.8396 0.4765; neighbours 1 O at 1.28 Å, 1 Mg at 2.33 Å
O ×1 at 0.0766 0.1392 0.5347; neighbours 1 O at 1.28 Å, 1 Mg at 2.27 Å
O ×1 at 0.3557 0.8866 0.5188; neighbours 1 O at 1.25 Å
O ×1 at 0.7024 0.1084 0.4753; neighbours 1 O at 1.25 Å
O ×1 at 0.6018 0.6330 0.5433; neighbours 1 O at 1.27 Å
O ×1 at 0.2445 0.3831 0.4497; neighbours 1 O at 1.26 Å
Volume 192.7 Å³ per formula unit, formation energy -0.501 eV/atom

---

### Mg3As2O8
Space group P2_1/c (No. 14), 52 atoms in the conventional cell
Cell: a = 8.969 Å, b = 11.382 Å, c = 6.269 Å, β = 99.51 °
Mg ×4 at 0.4225 0.6115 0.3815; neighbours 5 O at 2.02–2.22 Å
Mg ×4 at 0.2354 0.9156 0.3368; neighbours 5 O at 1.91–2.32 Å
Mg ×4 at 0.1373 0.2997 0.3720; neighbours 5 O at 1.97–2.26 Å
As ×4 at 0.4121 0.3649 0.1087; neighbours 4 O at 1.67–1.68 Å
As ×4 at 0.1036 0.5818 0.3114; neighbours 4 O at 1.66–1.69 Å
O ×4 at 0.4267 0.7894 0.3945; neighbours 1 As at 1.68 Å, 2 Mg at 2.03–2.22 Å
O ×4 at 0.4269 0.4347 0.3479; neighbours 1 As at 1.68 Å, 2 Mg at 2.02–2.05 Å
O ×4 at 0.3728 0.0542 0.3849; neighbours 1 As at 1.67 Å, 1 Mg at 1.99 Å
O ×4 at 0.2665 0.2739 0.1212; neighbours 1 As at 1.68 Å, 2 Mg at 1.97–2.12 Å
O ×4 at 0.2371 0.9147 0.0322; neighbours 1 As at 1.67 Å, 2 Mg at 1.91–2.07 Å
O ×4 at 0.2156 0.6166 0.1319; neighbours 1 As at 1.68 Å, 2 Mg at 1.92–2.22 Å
O ×4 at 0.0215 0.4487 0.2656; neighbours 1 As at 1.69 Å, 2 Mg at 2.04–2.32 Å
O ×4 at 0.0242 0.1853 0.1678; neighbours 1 As at 1.66 Å, 2 Mg at 1.98–2.26 Å
Volume 157.8 Å³ per formula unit, formation energy -2.344 eV/atom

---

### MgAs4P4O16
Space group P1 (No. 1), 25 atoms in the conventional cell
Cell: a = 5.030 Å, b = 7.733 Å, c = 8.945 Å, α = 85.77 °, β = 87.63 °, γ = 84.70 °
Mg ×1 at 0.0929 0.4582 0.9013; neighbours 5 O at 1.96–2.21 Å
As ×1 at 0.3091 0.7290 0.6621; neighbours 4 O at 1.82–2.13 Å, 1 P at 2.60 Å
As ×1 at 0.6860 0.3121 0.3524; neighbours 3 O at 1.76–1.83 Å
As ×1 at 0.8460 0.1817 0.8193; neighbours 2 O at 1.90–1.98 Å
As ×1 at 0.2584 0.8407 0.1656; neighbours 3 O at 1.78–1.85 Å
P ×1 at 0.3240 0.2960 0.6177; neighbours 4 O at 1.52–1.58 Å
P ×1 at 0.6844 0.6977 0.3830; neighbours 4 O at 1.47–1.57 Å
P ×1 at 0.6193 0.7702 0.8796; neighbours 4 O at 1.48–1.60 Å, 1 As at 2.60 Å
P ×1 at 0.3106 0.2365 0.1055; neighbours 4 O at 1.50–1.58 Å
O ×1 at 0.3541 0.3126 0.4410; neighbours 1 P at 1.58 Å, 1 As at 1.82 Å
O ×1 at 0.5851 0.6406 0.5452; neighbours 1 P at 1.56 Å, 1 As at 1.82 Å
O ×1 at 0.5348 0.8610 0.0244; neighbours 1 P at 1.54 Å, 1 As at 1.85 Å
O ×1 at 0.3765 0.2331 0.9403; neighbours 1 P at 1.50 Å, 1 Mg at 2.16 Å
O ×1 at 0.1958 0.4691 0.6719; neighbours 1 P at 1.53 Å, 1 Mg at 2.09 Å, 1 As at 2.13 Å
O ×1 at 0.6378 0.5418 0.2871; neighbours 1 P at 1.57 Å, 1 As at 1.83 Å
O ×1 at 0.5494 0.8832 0.7348; neighbours 1 P at 1.54 Å, 1 As at 1.94 Å
O ×1 at 0.1737 0.0689 0.1700; neighbours 1 P at 1.58 Å, 1 As at 1.78 Å
O ×1 at 0.1200 0.3931 0.1322; neighbours 1 P at 1.50 Å, 1 Mg at 2.10 Å
O ×1 at 0.4212 0.6269 0.8514; neighbours 1 P at 1.60 Å, 1 As at 1.90 Å, 1 Mg at 2.21 Å
O ×1 at 0.9593 0.7486 0.3816; neighbours 1 P at 1.47 Å
O ×1 at 0.6144 0.2546 0.6602; neighbours 1 P at 1.52 Å, 1 As at 1.90 Å
O ×1 at 0.8982 0.6903 0.8920; neighbours 1 P at 1.48 Å, 1 Mg at 1.96 Å
O ×1 at 0.5825 0.2321 0.1869; neighbours 1 P at 1.57 Å, 1 As at 1.76 Å
O ×1 at 0.1337 0.1575 0.6620; neighbours 1 P at 1.52 Å, 1 As at 1.98 Å
O ×1 at 0.4827 0.8478 0.3183; neighbours 1 P at 1.56 Å, 1 As at 1.81 Å
Volume 345.3 Å³ per formula unit, formation energy -1.963 eV/atom